Crystal structures (computed, ±0.05 eV per atom)

### HoBiO3
Space group R-3 (No. 148), 30 atoms in the conventional cell
Cell: a = 6.012 Å, c = 14.529 Å
Ho ×6 at 0.0000 0.0000 0.8616
Bi ×6 at 0.0000 0.0000 0.6421
O ×18 at 0.9535 0.2427 0.2541
Volume 75.8 Å³ per formula unit, formation energy -12.49 eV per formula unit

### C4H12F4NSb
Space group P2_1/c (No. 14), 88 atoms in the conventional cell
Cell: a = 5.021 Å, b = 10.176 Å, c = 16.541 Å, β = 100.43 °
Sb ×4 at 0.0235 0.6217 0.9196
H ×4 at 0.2885 0.3898 0.4238
H ×4 at 0.7974 0.6863 0.2038
H ×4 at 0.5234 0.9121 0.6541
H ×4 at 0.7495 0.9997 0.9495
H ×4 at 0.4802 0.6106 0.4155
H ×4 at 0.7337 0.6726 0.0944
H ×4 at 0.5024 0.6765 0.7701
H ×4 at 0.8111 0.1223 0.7883
H ×4 at 0.3126 0.0584 0.1528
H ×4 at 0.6958 0.2231 0.9064
H ×4 at 0.2500 0.7067 0.2283
H ×4 at 0.7500 0.9365 0.1813
C ×4 at 0.6044 0.5857 0.6259
C ×4 at 0.4088 0.4733 0.6022
C ×4 at 0.3411 0.8008 0.2187
C ×4 at 0.6425 0.6758 0.1491
N ×4 at 0.5398 0.2086 0.8568
F ×4 at 0.0580 0.7594 0.0131
F ×4 at 0.8851 0.5264 0.8138
F ×4 at 0.0327 0.7710 0.8508
F ×4 at 0.6436 0.8608 0.4232
Volume 207.8 Å³ per formula unit, formation energy -16.36 eV per formula unit

### Li8Mn3CrP6O24
Space group P1 (No. 1), 42 atoms in the conventional cell
Cell: a = 8.234 Å, b = 8.347 Å, c = 9.033 Å, α = 62.56 °, β = 63.71 °, γ = 60.75 °
Li ×1 at 0.0739 0.7414 0.8633
Li ×1 at 0.3089 0.0585 0.8939
Li ×1 at 0.7331 0.3308 0.8553
Li ×1 at 0.4326 0.2520 0.5851
Li ×1 at 0.5146 0.8007 0.4178
Li ×1 at 0.2720 0.6474 0.1650
Li ×1 at 0.6844 0.9366 0.1035
Li ×1 at 0.9287 0.2681 0.1371
Mn ×1 at 0.3388 0.3549 0.9577
Mn ×1 at 0.1374 0.1499 0.5649
Mn ×1 at 0.6642 0.6474 0.0333
Cr ×1 at 0.8540 0.8504 0.4399
P ×1 at 0.7466 0.0369 0.7458
P ×1 at 0.0418 0.4620 0.7481
P ×1 at 0.4609 0.7503 0.7569
P ×1 at 0.5599 0.2464 0.2404
P ×1 at 0.9462 0.5530 0.2474
P ×1 at 0.2542 0.9452 0.2570
O ×1 at 0.7848 0.8445 0.9034
O ×1 at 0.1553 0.5253 0.7930
O ×1 at 0.5276 0.1561 0.7830
O ×1 at 0.8631 0.4330 0.9044
O ×1 at 0.4792 0.7859 0.9041
O ×1 at 0.1731 0.2623 0.7224
O ×1 at 0.8225 0.9896 0.5792
O ×1 at 0.9772 0.6023 0.5867
O ×1 at 0.5077 0.5367 0.8000
O ×1 at 0.2516 0.8711 0.7545
O ×1 at 0.5944 0.8257 0.5797
O ×1 at 0.8566 0.1398 0.7447
O ×1 at 0.1282 0.8380 0.2858
O ×1 at 0.4042 0.2134 0.4087
O ×1 at 0.7624 0.1192 0.2696
O ×1 at 0.5298 0.4632 0.1762
O ×1 at 0.9842 0.3916 0.4072
O ×1 at 0.2330 0.9686 0.4208
O ×1 at 0.8217 0.7519 0.2830
O ×1 at 0.5534 0.1992 0.0972
O ×1 at 0.1328 0.5734 0.1000
O ×1 at 0.4722 0.8255 0.1978
O ×1 at 0.8299 0.5150 0.1782
O ×1 at 0.2028 0.1367 0.1075
Volume 461.3 Å³ per formula unit, formation energy -107.09 eV per formula unit

### CeRu2Si2
Space group I4/mmm (No. 139), 10 atoms in the conventional cell
Cell: a = 4.192 Å, c = 9.676 Å
Ce ×2 at 0.0000 0.0000 0.0000
Si ×4 at 0.5000 0.5000 0.1345
Ru ×4 at 0.5000 0.0000 0.2500
Volume 85.0 Å³ per formula unit, formation energy -4.57 eV per formula unit
Same arrangement of atoms: NdNi2Si2, NdIr2Si2, TbPd2Ge2, NdCu2Si2